Relaxed crystal structures (calculated, from a machine-learned potential, ±0.05 eV/atom)

MgDyB5O10
Space group P2_1/c (No. 14), 68 atoms in the conventional cell
Cell: a = 8.519 Å, b = 7.553 Å, c = 12.236 Å, β = 130.52 °
Dy ×4 at 0.0532 0.1863 0.7382; neighbours 10 O at 2.26–2.89 Å
Mg ×4 at 0.4731 0.9084 0.8723; neighbours 6 O at 2.05–2.33 Å
B ×4 at 0.0881 0.8270 0.6056; neighbours 4 O at 1.46–1.48 Å
B ×4 at 0.3433 0.5764 0.7591; neighbours 4 O at 1.46–1.49 Å
B ×4 at 0.5226 0.8106 0.5885; neighbours 3 O at 1.36 Å
B ×4 at 0.2765 0.4685 0.0540; neighbours 4 O at 1.45–1.50 Å
B ×4 at 0.1542 0.5988 0.4962; neighbours 3 O at 1.34–1.39 Å
O ×4 at 0.6871 0.9109 0.6959; neighbours 2 B at 1.37–1.46 Å, 1 Dy at 2.47 Å
O ×4 at 0.3256 0.8719 0.5085; neighbours 2 B at 1.36–1.50 Å, 1 Dy at 2.66 Å
O ×4 at 0.0919 0.3936 0.9161; neighbours 2 B at 1.47–1.48 Å, 2 Dy at 2.52–2.64 Å
O ×4 at 0.1976 0.7107 0.7324; neighbours 2 B at 1.47 Å, 1 Mg at 2.33 Å, 1 Dy at 2.39 Å
O ×4 at 0.5775 0.6489 0.5733; neighbours 1 B at 1.36 Å, 2 Mg at 2.05–2.07 Å, 1 Dy at 2.42 Å
O ×4 at 0.0247 0.7725 0.9806; neighbours 2 B at 1.39–1.46 Å, 1 Dy at 2.39 Å
O ×4 at 0.5487 0.6509 0.8673; neighbours 2 B at 1.45 Å, 1 Mg at 2.06 Å
O ×4 at 0.3144 0.5337 0.6284; neighbours 2 B at 1.36–1.49 Å, 1 Mg at 2.05 Å
O ×4 at 0.1165 0.9508 0.8756; neighbours 1 B at 1.34 Å, 2 Dy at 2.26–2.32 Å
O ×4 at 0.2334 0.9729 0.6481; neighbours 2 B at 1.48 Å, 1 Mg at 2.16 Å, 1 Dy at 2.89 Å
Volume 149.6 Å³ per formula unit, formation energy -3.041 eV/atom

---

DyMoB4
Space group Pbam (No. 55), 24 atoms in the conventional cell
Cell: a = 6.005 Å, b = 11.608 Å, c = 3.598 Å
Dy ×4 at 0.1269 0.1500 0.0000; neighbours 14 B at 2.66–2.81 Å, 4 Mo at 3.08–3.11 Å, 5 Dy at 3.60–3.80 Å
B ×4 at 0.4761 0.1936 0.5000; neighbours 3 B at 1.78–1.87 Å, 2 Mo at 2.39 Å, 4 Dy at 2.71–2.81 Å
B ×4 at 0.2871 0.3139 0.5000; neighbours 3 B at 1.80–1.87 Å, 2 Mo at 2.36 Å, 4 Dy at 2.75–2.79 Å
B ×4 at 0.3665 0.4680 0.5000; neighbours 3 B at 1.77–1.85 Å, 2 Mo at 2.37 Å, 4 Dy at 2.75–2.78 Å
B ×4 at 0.3854 0.0476 0.5000; neighbours 3 B at 1.77 Å, 4 Mo at 2.36 Å, 2 Dy at 2.66 Å
Mo ×4 at 0.1289 0.4165 0.0000; neighbours 10 B at 2.36–2.39 Å, 3 Mo at 2.48–3.60 Å, 4 Dy at 3.08–3.11 Å
Volume 62.7 Å³ per formula unit, formation energy -0.666 eV/atom

---

DyMo3B7
Space group Pnma (No. 62), 44 atoms in the conventional cell
Cell: a = 10.993 Å, b = 3.088 Å, c = 12.820 Å
Dy ×4 at 0.4490 0.2500 0.1915; neighbours 13 B at 2.66–3.32 Å, 2 Dy at 3.09 Å, 8 Mo at 3.24–3.68 Å
B ×4 at 0.2507 0.2500 0.3267; neighbours 2 B at 1.80 Å, 5 Mo at 2.30–2.37 Å, 2 Dy at 2.79–3.32 Å
B ×4 at 0.0683 0.2500 0.1148; neighbours 3 B at 1.79–1.84 Å, 5 Mo at 2.30–2.45 Å, 1 Dy at 2.81 Å
B ×4 at 0.0101 0.2500 0.8628; neighbours 3 B at 1.75–1.79 Å, 4 Mo at 2.30–2.53 Å, 2 Dy at 2.72 Å
B ×4 at 0.2312 0.2500 0.0822; neighbours 3 B at 1.81–1.84 Å, 5 Mo at 2.22–2.43 Å, 1 Dy at 2.77 Å
B ×4 at 0.0367 0.2500 0.5193; neighbours 3 B at 1.74–1.81 Å, 3 Mo at 2.25–2.32 Å, 3 Dy at 2.70–2.87 Å
B ×4 at 0.1846 0.2500 0.5678; neighbours 3 B at 1.74–1.81 Å, 4 Mo at 2.25–2.49 Å, 2 Dy at 2.66 Å
B ×4 at 0.1652 0.2500 0.8326; neighbours 3 B at 1.75–1.80 Å, 4 Mo at 2.32–2.43 Å, 2 Dy at 2.69 Å
Mo ×4 at 0.8823 0.2500 0.0271; neighbours 12 B at 2.33–2.53 Å, 7 Mo at 2.92–3.09 Å, 1 Dy at 3.68 Å
Mo ×4 at 0.3389 0.2500 0.9358; neighbours 9 B at 2.22–2.32 Å, 5 Mo at 2.92–3.09 Å, 3 Dy at 3.24–3.49 Å
Mo ×4 at 0.3156 0.2500 0.7024; neighbours 9 B at 2.24–2.35 Å, 4 Mo at 3.00–3.09 Å, 4 Dy at 3.30 Å
Volume 108.8 Å³ per formula unit, formation energy -0.561 eV/atom

---

Dy3Ni19B10
Space group C2/m (No. 12), 64 atoms in the conventional cell
Cell: a = 13.108 Å, b = 8.690 Å, c = 5.752 Å, β = 91.32 °
Dy ×2 at 0.5000 0.5000 0.0000; neighbours 14 Ni at 2.76–2.88 Å, 10 B at 3.29–3.36 Å
Dy ×4 at 0.6253 0.0000 0.3843; neighbours 6 B at 2.77–2.90 Å, 15 Ni at 2.81–3.55 Å, 1 Dy at 3.57 Å
Ni ×2 at 0.0000 0.0000 0.5000; neighbours 4 B at 2.26 Å, 8 Ni at 2.41–2.75 Å, 2 Dy at 2.88 Å
Ni ×4 at 0.6236 0.0000 0.8735; neighbours 4 B at 2.05–2.11 Å, 7 Ni at 2.46–2.70 Å, 3 Dy at 2.81–3.55 Å
Ni ×4 at 0.1625 0.0000 0.7032; neighbours 4 B at 2.09–2.30 Å, 8 Ni at 2.41–3.08 Å, 2 Dy at 2.76–2.84 Å
Ni ×4 at 0.1820 0.0000 0.2712; neighbours 4 B at 2.03–2.12 Å, 7 Ni at 2.43–2.75 Å, 2 Dy at 2.82–3.17 Å
Ni ×8 at 0.7187 0.7643 0.6979; neighbours 4 B at 2.13–2.33 Å, 7 Ni at 2.39–2.61 Å, 2 Dy at 2.97–3.12 Å
Ni ×8 at 0.3726 0.7492 0.9275; neighbours 4 B at 2.09–2.14 Å, 7 Ni at 2.39–3.08 Å, 2 Dy at 2.76–2.82 Å
Ni ×8 at 0.5301 0.2409 0.6987; neighbours 3 B at 2.06–2.16 Å, 7 Ni at 2.40–2.84 Å, 3 Dy at 2.87–3.05 Å
B ×4 at 0.5000 0.8862 0.0000; neighbours 1 B at 1.98 Å, 6 Ni at 2.05–2.10 Å, 3 Dy at 2.90–3.36 Å
B ×8 at 0.7545 0.8965 0.0255; neighbours 1 B at 1.80 Å, 7 Ni at 2.09–2.25 Å, 2 Dy at 2.85–3.35 Å
B ×8 at 0.6177 0.3169 0.4300; neighbours 8 Ni at 2.03–2.33 Å, 2 Dy at 2.77–3.29 Å
Volume 327.5 Å³ per formula unit, formation energy -0.416 eV/atom

---

DyNi2B2
Space group C2/c (No. 15), 20 atoms in the conventional cell
Cell: a = 8.384 Å, b = 5.218 Å, c = 6.877 Å, β = 127.03 °
Dy ×4 at 0.5000 0.6188 0.2500; neighbours 8 B at 2.69–3.28 Å, 10 Ni at 2.80–3.32 Å, 4 Dy at 3.66–3.73 Å
Ni ×8 at 0.8723 0.5935 0.2998; neighbours 4 B at 2.02–2.07 Å, 2 Ni at 2.45–2.61 Å, 5 Dy at 2.80–3.32 Å
B ×8 at 0.8302 0.3252 0.4775; neighbours 1 B at 1.74 Å, 4 Ni at 2.02–2.07 Å, 4 Dy at 2.69–3.28 Å
Volume 60.0 Å³ per formula unit, formation energy -0.548 eV/atom

---

DyNi4B
Space group P6/mmm (No. 191), 12 atoms in the conventional cell
Cell: a = 4.954 Å, c = 6.932 Å
Dy ×1 at 0.0000 0.0000 0.0000; neighbours 18 Ni at 2.86–3.20 Å, 2 Dy at 3.47 Å
Dy ×1 at 0.0000 0.0000 0.5000; neighbours 6 B at 2.86 Å, 12 Ni at 2.87 Å, 2 Dy at 3.47 Å
Ni ×2 at 0.3333 0.6667 0.0000; neighbours 9 Ni at 2.48–2.86 Å, 3 Dy at 2.86 Å
Ni ×6 at 0.5000 0.0000 0.7085; neighbours 2 B at 2.03 Å, 7 Ni at 2.48–2.89 Å, 4 Dy at 2.87–3.20 Å
B ×2 at 0.3333 0.6667 0.5000; neighbours 6 Ni at 2.03 Å, 3 Dy at 2.86 Å
Volume 73.7 Å³ per formula unit, formation energy -0.470 eV/atom
Same arrangement of atoms: DyCo4B, ErCo4B, NdNi4B, YNi4B

---

Dy2B3O8
Space group Pnc2 (No. 30), 52 atoms in the conventional cell
Cell: a = 8.810 Å, b = 12.801 Å, c = 4.328 Å
Dy ×4 at 0.7850 0.6373 0.9449; neighbours 9 O at 2.24–2.84 Å
Dy ×4 at 0.2907 0.8643 0.5414; neighbours 10 O at 2.23–3.22 Å
B ×2 at 0.5000 0.5000 0.5886; neighbours 4 O at 1.47–1.51 Å
B ×2 at 0.0000 0.0000 0.9434; neighbours 4 O at 1.46 Å
B ×4 at 0.5521 0.8080 0.9807; neighbours 4 O at 1.44–1.49 Å
B ×4 at 0.0526 0.6938 0.5171; neighbours 4 O at 1.43–1.49 Å
O ×4 at 0.7152 0.8114 0.9592; neighbours 1 B at 1.44 Å, 3 Dy at 2.29–2.40 Å
O ×4 at 0.2152 0.6897 0.5293; neighbours 1 B at 1.43 Å, 3 Dy at 2.32–2.41 Å
O ×4 at 0.4973 0.7163 0.7984; neighbours 2 B at 1.49 Å, 3 Dy at 2.34–2.85 Å
O ×4 at 0.9951 0.7837 0.7024; neighbours 2 B at 1.48 Å, 3 Dy at 2.39–2.89 Å
O ×4 at 0.5130 0.4062 0.3779; neighbours 2 B at 1.45–1.51 Å, 1 Dy at 2.32 Å
O ×4 at 0.0098 0.0942 0.1346; neighbours 2 B at 1.47 Å, 2 Dy at 2.32–3.22 Å
O ×4 at 0.3632 0.4936 0.7828; neighbours 1 B at 1.47 Å, 2 Dy at 2.23 Å
O ×4 at 0.8774 0.0049 0.7154; neighbours 1 B at 1.46 Å, 2 Dy at 2.31–2.36 Å
Volume 122.0 Å³ per formula unit, formation energy -3.111 eV/atom

---

DyBO3
Space group P-1 (No. 2), 20 atoms in the conventional cell
Cell: a = 6.123 Å, b = 6.354 Å, c = 6.362 Å, α = 92.75 °, β = 107.67 °, γ = 107.99 °
Dy ×2 at 0.4459 0.1570 0.7293; neighbours 9 O at 2.21–3.18 Å
Dy ×2 at 0.0592 0.2800 0.1837; neighbours 8 O at 2.21–2.58 Å
B ×2 at 0.0132 0.2315 0.7215; neighbours 3 O at 1.35–1.40 Å
B ×2 at 0.5220 0.2861 0.2398; neighbours 3 O at 1.35–1.39 Å
O ×2 at 0.5896 0.8685 0.6439; neighbours 1 B at 1.39 Å, 3 Dy at 2.31–2.58 Å
O ×2 at 0.5368 0.5252 0.7732; neighbours 1 B at 1.35 Å, 2 Dy at 2.21–2.32 Å
O ×2 at 0.1197 0.6619 0.2028; neighbours 1 B at 1.38 Å, 3 Dy at 2.33–2.47 Å
O ×2 at 0.3475 0.7826 0.8742; neighbours 1 B at 1.38 Å, 3 Dy at 2.30–2.56 Å
O ×2 at 0.8704 0.8846 0.1273; neighbours 1 B at 1.40 Å, 3 Dy at 2.33–2.41 Å
O ×2 at 0.9469 0.7613 0.4752; neighbours 1 B at 1.35 Å, 3 Dy at 2.21–3.18 Å
Volume 55.4 Å³ per formula unit, formation energy -3.427 eV/atom

---

Crystal structures of DyFe3B4O12 (±3 kcal/mol)

a) P3_121, 195.6 Å³ per formula unit, energy above the lowest 0.0 kcal/mol
   Dy: 10 O at 2.31–3.15 Å
   Fe: 6 O at 1.96–2.06 Å
   B: 3 O at 1.36–1.38 Å
   O: 1 B at 1.36–1.38 Å, 1 to 2 Fe at 1.96–2.06 Å, 0 to 2 Dy at 2.31–3.15 Å
b) R32, 196.7 Å³ per formula unit, energy above the lowest 0.4 kcal/mol
   Dy: 12 O at 2.34–3.15 Å
   Fe: 6 O at 1.97–2.02 Å
   B: 3 O at 1.37 Å
   O: 1 B at 1.37 Å, 1 to 2 Fe at 1.97–2.02 Å, 0 to 2 Dy at 2.34–3.15 Å